Crystal structures (computed, ±0.05 eV per atom)

ErNiGe
Space group Pnma (No. 62), 12 atoms in the conventional cell
Cell: a = 6.795 Å, b = 4.195 Å, c = 7.185 Å
Er ×4 at 0.4929 0.2500 0.7069
Ni ×4 at 0.3091 0.7500 0.9194
Ge ×4 at 0.3007 0.2500 0.0896
Volume 51.2 Å³ per formula unit, formation energy −2.69 eV per formula unit

Gd2Fe14C
Space group P4_2/mnm (No. 136), 68 atoms in the conventional cell
Cell: a = 8.728 Å, c = 11.813 Å
Gd ×4 at 0.2401 0.7599 0.5000
Gd ×4 at 0.6440 0.6440 0.5000
Fe ×4 at 0.0000 0.5000 0.5000
Fe ×4 at 0.5000 0.5000 0.1075
Fe ×8 at 0.1835 0.8165 0.2549
Fe ×8 at 0.4030 0.5970 0.2959
Fe ×16 at 0.1419 0.5350 0.3245
Fe ×16 at 0.9357 0.7261 0.3780
C ×4 at 0.8710 0.8710 0.5000
Volume 225.0 Å³ per formula unit, formation energy −0.55 eV per formula unit
Same arrangement of atoms: Dy2Fe14C, Tb2Fe14C, Er2Fe14C, Tm2Fe14C

Ta4N3
Space group I4/mmm (No. 139), 14 atoms in the conventional cell
Cell: a = 4.373 Å, c = 8.544 Å
Ta ×4 at 0.5000 0.0000 0.0000
Ta ×4 at 0.0000 0.0000 0.2668
N ×4 at 0.0000 0.5000 0.2500
N ×2 at 0.5000 0.5000 0.5000
Volume 81.7 Å³ per formula unit, formation energy −7.05 eV per formula unit
Same arrangement of atoms: Hf4N3, Nb4N3

Li5BiS4
Space group Cmc2_1 (No. 36), 40 atoms in the conventional cell
Cell: a = 7.553 Å, b = 12.453 Å, c = 7.714 Å
Li ×8 at 0.6789 0.4376 0.6963
Li ×8 at 0.7950 0.3707 0.9850
Li ×4 at 0.0000 0.8640 0.2871
Bi ×4 at 0.0000 0.6671 0.9163
S ×8 at 0.7550 0.2541 0.2315
S ×4 at 0.0000 0.9764 0.9732
S ×4 at 0.0000 0.5200 0.2822
Volume 181.4 Å³ per formula unit, formation energy −11.58 eV per formula unit

NbHPO5
Space group P-1 (No. 2), 16 atoms in the conventional cell
Cell: a = 5.329 Å, b = 5.341 Å, c = 7.582 Å, α = 105.44 °, β = 109.55 °, γ = 98.27 °
Nb ×1 at 0.5000 0.5000 0.5000
Nb ×1 at 0.0000 0.0000 0.0000
P ×2 at 0.1152 0.4403 0.7741
H ×2 at 0.6662 0.0253 0.6735
O ×2 at 0.3217 0.1265 0.2783
O ×2 at 0.8065 0.3367 0.6386
O ×2 at 0.7174 0.6097 0.3553
O ×2 at 0.1861 0.2937 0.9231
O ×2 at 0.1834 0.7436 0.8825
Volume 94.7 Å³ per formula unit, formation energy −18.59 eV per formula unit

KNi2Se2
Space group I4/mmm (No. 139), 10 atoms in the conventional cell
Cell: a = 3.873 Å, c = 13.290 Å
K ×2 at 0.5000 0.5000 0.5000
Ni ×4 at 0.5000 0.0000 0.7500
Se ×4 at 0.0000 0.0000 0.6448
Volume 99.7 Å³ per formula unit, formation energy −3.30 eV per formula unit

CdH4S2O5
Space group P2_1/c (No. 14), 48 atoms in the conventional cell
Cell: a = 5.613 Å, b = 7.080 Å, c = 14.033 Å, β = 101.09 °
Cd ×4 at 0.1346 0.1694 0.1810
H ×4 at 0.2478 0.1628 0.9822
H ×4 at 0.7805 0.1330 0.0061
H ×4 at 0.3273 0.3585 0.0323
H ×4 at 0.6276 0.1408 0.0865
S ×4 at 0.9979 0.5277 0.1694
S ×4 at 0.3054 0.6799 0.1618
O ×4 at 0.4275 0.5833 0.0942
O ×4 at 0.4514 0.6978 0.2597
O ×4 at 0.2163 0.8658 0.1236
O ×4 at 0.2982 0.2261 0.0441
O ×4 at 0.7805 0.0935 0.0727
Volume 136.8 Å³ per formula unit, formation energy −14.03 eV per formula unit

K3EuCl6
Space group Fm-3m (No. 225), 40 atoms in the conventional cell
Cell: a = 11.083 Å
K ×8 at 0.2500 0.7500 0.7500
K ×4 at 0.0000 0.5000 0.5000
Eu ×4 at 0.5000 0.5000 0.5000
Cl ×24 at 0.7387 0.0000 0.0000
Volume 340.3 Å³ per formula unit, formation energy −22.42 eV per formula unit
Same arrangement of atoms: Na3AlCl6, K3SbCl6, K3GaCl6, K3IrF6

### Li8CuN3
Space group C2/m (No. 12), 24 atoms in the conventional cell
Cell: a = 9.821 Å, b = 3.625 Å, c = 7.330 Å, β = 98.46 °
Li ×4 at 0.8866 0.5000 0.7193; neighbours 3 N at 2.09 Å
Li ×4 at 0.0380 0.0000 0.3741; neighbours 3 N at 2.09–2.11 Å
Li ×4 at 0.6993 0.0000 0.0298; neighbours 3 N at 2.10–2.12 Å
Li ×4 at 0.6709 0.0000 0.6665; neighbours 2 N at 1.88–1.92 Å
Cu ×2 at 0.0000 0.0000 0.0000; neighbours 2 N at 1.87 Å
N ×2 at 0.0000 0.5000 0.5000; neighbours 8 Li at 1.92–2.09 Å
N ×4 at 0.1645 0.0000 0.1653; neighbours 1 Cu at 1.87 Å, 7 Li at 1.88–2.12 Å
Volume 129.1 Å³ per formula unit, formation energy −4.98 eV per formula unit

### Li4Ni3VP4O16
Space group Pm (No. 6), 28 atoms in the conventional cell
Cell: a = 4.659 Å, b = 5.856 Å, c = 10.057 Å, β = 90.02 °
Li ×2 at 0.0026 0.2492 0.9956; neighbours 6 O at 2.06–2.13 Å
Li ×2 at 0.4987 0.7499 0.5031; neighbours 6 O at 2.06–2.17 Å
V ×1 at 0.9850 0.5000 0.2731; neighbours 6 O at 2.10–2.16 Å
Ni ×1 at 0.0171 0.0000 0.7261; neighbours 6 O at 2.03–2.13 Å
Ni ×1 at 0.4832 0.0000 0.2244; neighbours 6 O at 2.04–2.13 Å
Ni ×1 at 0.5191 0.5000 0.7754; neighbours 6 O at 2.02–2.13 Å
P ×1 at 0.0840 0.5000 0.5971; neighbours 4 O at 1.52–1.56 Å
P ×1 at 0.4192 0.5000 0.0892; neighbours 4 O at 1.52–1.56 Å
P ×1 at 0.5837 0.0000 0.9065; neighbours 4 O at 1.52–1.56 Å
P ×1 at 0.9118 0.0000 0.4083; neighbours 4 O at 1.52–1.55 Å
O ×1 at 0.2052 0.5000 0.4553; neighbours 1 P at 1.53 Å, 2 Li at 2.06 Å, 1 V at 2.10 Å
O ×2 at 0.2242 0.2919 0.6681; neighbours 1 P at 1.56 Å, 2 Ni at 2.05–2.13 Å, 1 Li at 2.11 Å
O ×1 at 0.2371 0.0000 0.4001; neighbours 1 P at 1.52 Å, 1 Ni at 2.11 Å, 2 Li at 2.17 Å
O ×1 at 0.2579 0.0000 0.9013; neighbours 1 P at 1.52 Å, 1 Ni at 2.09 Å, 2 Li at 2.11 Å
O ×2 at 0.2811 0.2915 0.1614; neighbours 1 P at 1.56 Å, 1 Ni at 2.05 Å, 1 Li at 2.13 Å, 1 V at 2.16 Å
O ×1 at 0.2953 0.5000 0.9480; neighbours 1 P at 1.53 Å, 1 Ni at 2.02 Å, 2 Li at 2.06 Å
O ×1 at 0.7041 0.0000 0.0488; neighbours 1 P at 1.54 Å, 1 Ni at 2.04 Å, 2 Li at 2.09 Å
O ×2 at 0.7243 0.7925 0.8350; neighbours 1 P at 1.56 Å, 2 Ni at 2.05–2.13 Å, 1 Li at 2.09 Å
O ×1 at 0.7443 0.5000 0.0923; neighbours 1 P at 1.52 Å, 2 Li at 2.13 Å, 1 V at 2.14 Å
O ×1 at 0.7583 0.5000 0.6011; neighbours 1 P at 1.52 Å, 1 Ni at 2.08 Å, 2 Li at 2.14 Å
O ×2 at 0.7680 0.7935 0.3376; neighbours 1 P at 1.55 Å, 1 V at 2.10 Å, 1 Li at 2.10 Å, 1 Ni at 2.13 Å
O ×1 at 0.7968 0.0000 0.5514; neighbours 1 P at 1.54 Å, 1 Ni at 2.03 Å, 2 Li at 2.08 Å
Volume 274.4 Å³ per formula unit, formation energy −66.33 eV per formula unit

### Cs2PdCl4
Space group Cmcm (No. 63), 28 atoms in the conventional cell
Cell: a = 10.470 Å, b = 10.470 Å, c = 9.105 Å
Cs ×8 at 0.2514 0.2503 0.2500; neighbours 8 Cl at 3.48 Å
Pd ×4 at 0.0000 0.5000 0.0000; neighbours 4 Cl at 2.31 Å
Cl ×8 at 0.5000 0.7794 0.4982; neighbours 1 Pd at 2.31 Å, 4 Cs at 3.48 Å
Cl ×8 at 0.2206 0.5000 0.0000; neighbours 1 Pd at 2.31 Å, 4 Cs at 3.48 Å
Volume 249.5 Å³ per formula unit, formation energy −11.56 eV per formula unit

### PrCoP
Space group P4/nmm (No. 129), 6 atoms in the conventional cell, origin choice 2
Cell: a = 3.949 Å, c = 6.773 Å
Pr ×2 at 0.2500 0.2500 0.3224; neighbours 6 P at 2.94–3.44 Å, 4 Co at 2.94 Å, 8 Pr at 3.69–3.95 Å
Co ×2 at 0.2500 0.7500 0.0000; neighbours 4 P at 2.34 Å, 4 Co at 2.79 Å, 4 Pr at 2.94 Å
P ×2 at 0.2500 0.2500 0.8141; neighbours 4 Co at 2.34 Å, 6 Pr at 2.94–3.44 Å
Volume 52.8 Å³ per formula unit, formation energy −3.09 eV per formula unit